## Crystal structures (computed, machine-learned potential, ±1.2 kcal/mol per atom)

### Li4Ca3Nb6O20
Space group P1 (No. 1), 33 atoms in the conventional cell
Cell: a = 5.459 Å, b = 5.533 Å, c = 13.147 Å, α = 101.62 °, β = 90.19 °, γ = 90.01 °
Li ×1 at 0.7700 0.9922 0.4811; neighbours 5 O at 1.94–2.23 Å
Li ×1 at 0.2911 0.5082 0.5193; neighbours 5 O at 1.96–2.21 Å
Li ×1 at 0.2773 0.0060 0.5184; neighbours 5 O at 1.97–2.20 Å
Li ×1 at 0.7933 0.4918 0.4819; neighbours 5 O at 1.95–2.21 Å
Ca ×1 at 0.0327 0.5295 0.1526; neighbours 8 O at 2.35–2.57 Å
Ca ×1 at 0.5267 0.0334 0.1523; neighbours 8 O at 2.35–2.59 Å
Ca ×1 at 0.5198 0.8861 0.8273; neighbours 8 O at 2.32–3.05 Å
Nb ×1 at 0.5349 0.4859 0.9946; neighbours 6 O at 1.84–2.17 Å
Nb ×1 at 0.0253 0.9837 0.9954; neighbours 6 O at 1.85–2.11 Å
Nb ×1 at 0.0316 0.1346 0.3092; neighbours 6 O at 1.85–2.11 Å
Nb ×1 at 0.5319 0.6354 0.3086; neighbours 6 O at 1.85–2.10 Å
Nb ×1 at 0.5382 0.3251 0.6888; neighbours 6 O at 1.85–2.18 Å
Nb ×1 at 0.0222 0.8271 0.6877; neighbours 6 O at 1.84–2.21 Å
O ×1 at 0.0814 0.2277 0.4507; neighbours 1 Nb at 1.85 Å, 4 Li at 1.97–2.23 Å
O ×1 at 0.4849 0.7248 0.4502; neighbours 1 Nb at 1.85 Å, 4 Li at 1.96–2.21 Å
O ×1 at 0.5779 0.2749 0.5468; neighbours 1 Nb at 1.85 Å, 4 Li at 1.94–2.20 Å
O ×1 at 0.9874 0.7777 0.5457; neighbours 1 Nb at 1.84 Å, 4 Li at 1.95–2.21 Å
O ×1 at 0.7397 0.9563 0.3189; neighbours 2 Nb at 1.89–2.09 Å, 1 Li at 2.11 Å, 1 Ca at 2.59 Å
O ×1 at 0.3142 0.3594 0.2697; neighbours 2 Nb at 1.92–2.11 Å, 2 Ca at 2.42–2.49 Å
O ×1 at 0.8232 0.4551 0.3173; neighbours 2 Nb at 1.89–2.09 Å, 1 Li at 2.14 Å, 1 Ca at 2.56 Å
O ×1 at 0.2481 0.8591 0.2712; neighbours 2 Nb at 1.92–2.10 Å, 2 Ca at 2.45–2.51 Å
O ×1 at 0.7830 0.6095 0.7217; neighbours 2 Nb at 1.89–2.04 Å, 1 Ca at 2.34 Å
O ×1 at 0.2781 0.0977 0.6851; neighbours 2 Nb at 1.89–2.05 Å, 1 Li at 2.15 Å, 1 Ca at 2.73 Å
O ×1 at 0.7677 0.0959 0.7260; neighbours 2 Nb at 1.91–2.02 Å, 1 Ca at 2.36 Å
O ×1 at 0.2993 0.6109 0.6834; neighbours 2 Nb at 1.92–2.06 Å, 1 Li at 2.12 Å, 1 Ca at 2.48 Å
O ×1 at 0.9512 0.1053 0.1519; neighbours 2 Nb at 2.07 Å, 2 Ca at 2.35–2.39 Å
O ×1 at 0.6109 0.6123 0.1511; neighbours 2 Nb at 2.08–2.09 Å, 2 Ca at 2.35–2.37 Å
O ×1 at 0.4702 0.4439 0.8544; neighbours 2 Nb at 1.84–2.18 Å, 2 Ca at 2.56–3.05 Å
O ×1 at 0.1012 0.9249 0.8559; neighbours 2 Nb at 1.85–2.21 Å, 1 Ca at 2.32 Å
O ×1 at 0.7123 0.8194 0.9836; neighbours 2 Nb at 1.93–2.11 Å, 2 Ca at 2.40–2.51 Å
O ×1 at 0.3175 0.2383 0.0297; neighbours 2 Nb at 1.94–2.11 Å, 2 Ca at 2.43–2.57 Å
O ×1 at 0.2348 0.7433 0.0350; neighbours 2 Nb at 1.90–2.17 Å, 2 Ca at 2.40–2.55 Å
O ×1 at 0.8219 0.3017 0.9886; neighbours 2 Nb at 1.86–2.10 Å, 1 Ca at 2.54 Å
Volume 388.9 Å³ per formula unit, formation energy -2247 kcal/mol

---

### MgEr2Ga
Space group Fm-3m (No. 225), 16 atoms in the conventional cell
Cell: a = 7.166 Å
Er ×8 at 0.2500 0.2500 0.2500; neighbours 4 Ga at 3.10 Å, 4 Mg at 3.10 Å, 6 Er at 3.58 Å
Mg ×4 at 0.5000 0.0000 0.5000; neighbours 8 Er at 3.10 Å
Ga ×4 at 0.0000 0.0000 0.5000; neighbours 8 Er at 3.10 Å
Volume 92.0 Å³ per formula unit, formation energy -35 kcal/mol
Same arrangement of atoms: LiBePd2, Tm2RuGa, LiDy2Ru, Ho2RuZn

---

### TmLuRh2
Space group Fm-3m (No. 225), 16 atoms in the conventional cell
Cell: a = 6.666 Å
Tm ×4 at 0.0000 0.0000 0.0000; neighbours 8 Rh at 2.89 Å, 6 Lu at 3.33 Å, 12 Tm at 4.71 Å
Lu ×4 at 0.5000 0.5000 0.5000; neighbours 8 Rh at 2.89 Å, 6 Tm at 3.33 Å
Rh ×8 at 0.7500 0.7500 0.2500; neighbours 4 Tm at 2.89 Å, 4 Lu at 2.89 Å, 6 Rh at 3.33 Å
Volume 74.1 Å³ per formula unit, formation energy -89 kcal/mol
Same arrangement of atoms: HfMnCo2, YRh2Sn, DyCu2In, ErPaTc2

---

### Na2Sn2SiP2O12
Space group Cc (No. 9), 228 atoms in the conventional cell
Cell: a = 15.137 Å, b = 8.763 Å, c = 22.067 Å, β = 90.11 °
Na ×4 at 0.3177 0.3238 0.7549; neighbours 8 O at 2.41–2.70 Å
Na ×4 at 0.1555 0.8074 0.4069; neighbours 8 O at 2.30–2.92 Å
Na ×4 at 0.8460 0.8305 0.0767; neighbours 8 O at 2.33–2.78 Å
Na ×4 at 0.9975 0.9842 0.4995; neighbours 6 O at 2.40–2.53 Å
Na ×4 at 0.8275 0.4929 0.1664; neighbours 6 O at 2.35–2.60 Å
Na ×4 at 0.1593 0.5405 0.8328; neighbours 6 O at 2.40–2.62 Å
Si ×4 at 0.1457 0.1518 0.7523; neighbours 4 O at 1.60–1.64 Å
Si ×4 at 0.8354 0.2014 0.4183; neighbours 4 O at 1.60–1.63 Å
Si ×4 at 0.3134 0.6533 0.0880; neighbours 4 O at 1.60–1.63 Å
Sn ×4 at 0.0012 0.0022 0.6457; neighbours 6 O at 1.93–2.08 Å
Sn ×4 at 0.5004 0.5002 0.3535; neighbours 6 O at 1.95–2.09 Å
Sn ×4 at 0.8303 0.5014 0.3132; neighbours 6 O at 1.98–2.08 Å
Sn ×4 at 0.8371 0.5019 0.0214; neighbours 6 O at 1.96–2.10 Å
Sn ×4 at 0.1672 0.5023 0.9802; neighbours 6 O at 1.95–2.09 Å
Sn ×4 at 0.1666 0.4916 0.6871; neighbours 6 O at 1.98–2.10 Å
P ×4 at 0.8551 0.1539 0.7448; neighbours 4 O at 1.52–1.54 Å
P ×4 at 0.0017 0.7120 0.7514; neighbours 4 O at 1.52–1.53 Å
P ×4 at 0.6878 0.6434 0.4164; neighbours 4 O at 1.52–1.53 Å
P ×4 at 0.9797 0.6417 0.4173; neighbours 4 O at 1.51–1.54 Å
P ×4 at 0.0203 0.6492 0.0836; neighbours 4 O at 1.52–1.54 Å
P ×4 at 0.1645 0.2125 0.0795; neighbours 4 O at 1.51–1.54 Å
O ×4 at 0.8992 0.1274 0.6833; neighbours 1 P at 1.53 Å, 1 Sn at 2.07 Å, 1 Na at 2.51 Å
O ×4 at 0.9769 0.8215 0.7002; neighbours 1 P at 1.53 Å, 1 Sn at 2.02 Å, 1 Na at 2.70 Å
O ×4 at 0.5954 0.5874 0.6941; neighbours 1 Si at 1.60 Å, 1 Sn at 1.93 Å
O ×4 at 0.0957 0.8855 0.3151; neighbours 1 Si at 1.61 Å, 1 Sn at 1.95 Å, 1 Na at 2.32 Å
O ×4 at 0.0183 0.2022 0.3107; neighbours 1 P at 1.53 Å, 1 Sn at 2.02 Å
O ×4 at 0.4031 0.4350 0.2950; neighbours 1 P at 1.53 Å, 1 Sn at 2.04 Å, 1 Na at 2.63 Å
O ×4 at 0.7364 0.6248 0.3561; neighbours 1 P at 1.53 Å, 1 Sn at 2.02 Å
O ×4 at 0.8160 0.3106 0.3603; neighbours 1 Si at 1.62 Å, 1 Sn at 1.98 Å, 2 Na at 2.61–2.64 Å
O ×4 at 0.9311 0.5820 0.3622; neighbours 1 P at 1.51 Å, 1 Sn at 2.00 Å
O ×4 at 0.9311 0.3881 0.9763; neighbours 1 P at 1.52 Å, 1 Sn at 2.00 Å
O ×4 at 0.8481 0.7024 0.9804; neighbours 1 Si at 1.62 Å, 1 Sn at 1.98 Å, 1 Na at 2.40 Å
O ×4 at 0.7380 0.4325 0.9678; neighbours 1 P at 1.52 Å, 1 Sn at 2.00 Å, 1 Na at 2.92 Å
O ×4 at 0.0686 0.5998 0.0268; neighbours 1 P at 1.52 Å, 1 Sn at 2.00 Å
O ×4 at 0.1503 0.2884 0.0174; neighbours 1 P at 1.54 Å, 1 Sn at 2.06 Å, 1 Na at 2.58 Å
O ×4 at 0.2620 0.5587 0.0358; neighbours 1 Si at 1.62 Å, 1 Sn at 1.95 Å, 1 Na at 2.53 Å
O ×4 at 0.2661 0.3733 0.6530; neighbours 1 Si at 1.62 Å, 1 Sn at 1.98 Å, 1 Na at 2.42 Å
O ×4 at 0.1792 0.6680 0.6287; neighbours 1 P at 1.52 Å, 1 Sn at 2.02 Å, 1 Na at 2.78 Å
O ×4 at 0.0645 0.4040 0.6415; neighbours 1 P at 1.52 Å, 1 Sn at 2.00 Å
O ×4 at 0.4101 0.4288 0.5872; neighbours 1 Si at 1.63 Å, 1 Sn at 1.99 Å, 2 Na at 2.33–2.40 Å
O ×4 at 0.0846 0.8883 0.5896; neighbours 1 P at 1.51 Å, 1 Sn at 2.03 Å, 1 Na at 2.53 Å
O ×4 at 0.0114 0.1759 0.5818; neighbours 1 P at 1.54 Å, 1 Sn at 2.08 Å, 2 Na at 2.48–2.51 Å
O ×4 at 0.5985 0.5605 0.4158; neighbours 1 P at 1.53 Å, 1 Sn at 2.09 Å, 2 Na at 2.39–2.49 Å
O ×4 at 0.9204 0.0930 0.4122; neighbours 1 Si at 1.60 Å, 1 Sn at 1.95 Å, 1 Na at 2.44 Å
O ×4 at 0.9929 0.8152 0.4132; neighbours 1 P at 1.54 Å, 1 Sn at 2.09 Å, 2 Na at 2.41–2.47 Å
O ×4 at 0.7451 0.4211 0.2519; neighbours 1 Si at 1.63 Å, 1 Sn at 2.00 Å, 2 Na at 2.35–2.41 Å
O ×4 at 0.9201 0.3905 0.2569; neighbours 1 P at 1.53 Å, 1 Sn at 2.08 Å, 2 Na at 2.44–2.60 Å
O ×4 at 0.8529 0.6744 0.2540; neighbours 1 P at 1.52 Å, 1 Sn at 2.03 Å, 1 Na at 2.53 Å
O ×4 at 0.9258 0.5839 0.0846; neighbours 1 P at 1.54 Å, 1 Sn at 2.06 Å, 2 Na at 2.47 Å
O ×4 at 0.7499 0.6179 0.0794; neighbours 1 P at 1.54 Å, 1 Sn at 2.10 Å, 2 Na at 2.36–2.50 Å
O ×4 at 0.8198 0.3345 0.0792; neighbours 1 Si at 1.60 Å, 1 Sn at 1.96 Å, 1 Na at 2.38 Å
O ×4 at 0.0719 0.4325 0.9176; neighbours 1 P at 1.54 Å, 1 Sn at 2.09 Å, 2 Na at 2.47–2.48 Å
O ×4 at 0.2457 0.4010 0.9199; neighbours 1 Si at 1.63 Å, 1 Sn at 1.99 Å, 2 Na at 2.30–2.62 Å
O ×4 at 0.1744 0.6861 0.9245; neighbours 1 P at 1.52 Å, 1 Sn at 2.03 Å, 1 Na at 2.40 Å
O ×4 at 0.2610 0.5885 0.7452; neighbours 1 P at 1.54 Å, 1 Sn at 2.10 Å, 2 Na at 2.48–2.51 Å
O ×4 at 0.0847 0.6202 0.7394; neighbours 1 P at 1.52 Å, 1 Sn at 2.04 Å, 1 Na at 2.45 Å
O ×4 at 0.1585 0.3370 0.7532; neighbours 1 Si at 1.64 Å, 1 Sn at 2.00 Å, 2 Na at 2.41–2.50 Å
Volume 243.9 Å³ per formula unit, formation energy -1076 kcal/mol

---

### LiCrPO5
Space group P2_1/c (No. 14), 32 atoms in the conventional cell
Cell: a = 5.618 Å, b = 11.941 Å, c = 5.837 Å, β = 101.07 °
Li ×4 at 0.7561 0.2653 0.4001; neighbours 4 O at 1.85–2.01 Å
Cr ×4 at 0.8412 0.5890 0.4693; neighbours 5 O at 1.69–1.96 Å
P ×4 at 0.6817 0.8388 0.4410; neighbours 4 O at 1.50–1.55 Å
O ×4 at 0.7112 0.5833 0.1568; neighbours 1 P at 1.55 Å, 1 Cr at 1.83 Å
O ×4 at 0.8892 0.7519 0.4806; neighbours 1 P at 1.54 Å, 1 Cr at 1.96 Å, 1 Li at 1.99 Å
O ×4 at 0.8541 0.4250 0.4759; neighbours 2 Cr at 1.69–1.96 Å, 1 Li at 2.01 Å
O ×4 at 0.5608 0.2819 0.1038; neighbours 1 P at 1.50 Å, 2 Li at 1.85–1.87 Å
O ×4 at 0.7099 0.9156 0.2338; neighbours 1 P at 1.55 Å, 1 Cr at 1.84 Å
Volume 96.1 Å³ per formula unit, formation energy -430 kcal/mol

---

### Ag3C3As2NSe5
Space group P-1 (No. 2), 28 atoms in the conventional cell
Cell: a = 6.551 Å, b = 10.252 Å, c = 11.539 Å, α = 83.62 °, β = 78.50 °, γ = 74.19 °
Ag ×2 at 0.8056 0.7409 0.2430; neighbours 1 C at 2.31 Å, 3 Se at 2.60–2.75 Å
Ag ×2 at 0.9757 0.6459 0.9753; neighbours 4 Se at 2.61–2.87 Å
Ag ×2 at 0.1713 0.8708 0.1519; neighbours 3 Se at 2.55–3.02 Å, 1 As at 2.68 Å
As ×2 at 0.4511 0.5643 0.1177; neighbours 3 Se at 2.35–2.46 Å
As ×2 at 0.6871 0.1655 0.0798; neighbours 3 Se at 2.32–2.56 Å, 1 Ag at 2.68 Å
C ×2 at 0.1590 0.2374 0.5656; neighbours 1 N at 1.17 Å, 1 Ag at 2.31 Å
C ×2 at 0.2091 0.1852 0.3555; neighbours 1 C at 1.21 Å, 1 N at 1.31 Å
C ×2 at 0.2368 0.1603 0.2524; neighbours 1 C at 1.21 Å, 1 Se at 1.81 Å
Se ×2 at 0.4242 0.6985 0.2756; neighbours 1 As at 2.35 Å, 2 Ag at 2.59 Å
Se ×2 at 0.7945 0.0117 0.2328; neighbours 1 As at 2.32 Å, 2 Ag at 2.55–2.75 Å
Se ×2 at 0.1010 0.5235 0.1692; neighbours 1 As at 2.39 Å, 3 Ag at 2.61–2.74 Å
Se ×2 at 0.3489 0.6530 0.7982; neighbours 2 As at 2.39–2.46 Å, 1 Ag at 2.87 Å
Se ×2 at 0.6917 0.8671 0.9048; neighbours 1 C at 1.81 Å, 1 As at 2.56 Å, 2 Ag at 2.68–3.02 Å
N ×2 at 0.1791 0.2124 0.4664; neighbours 2 C at 1.17–1.31 Å
Volume 364.7 Å³ per formula unit, formation energy 112 kcal/mol

---

### Hg6MoAs4Cl7
Space group Pa-3 (No. 205), 72 atoms in the conventional cell
Cell: a = 12.031 Å
Hg ×24 at 0.4529 0.1851 0.3006; neighbours 2 As at 2.48 Å, 3 Cl at 3.10–3.24 Å
Mo ×4 at 0.5000 0.5000 0.5000; neighbours 6 Cl at 2.45 Å
As ×8 at 0.3497 0.6503 0.1503; neighbours 1 As at 2.41 Å, 3 Hg at 2.48 Å
As ×8 at 0.7660 0.2660 0.2340; neighbours 1 As at 2.41 Å, 3 Hg at 2.48 Å
Cl ×24 at 0.5489 0.6931 0.4596; neighbours 1 Mo at 2.45 Å, 3 Hg at 3.10–3.24 Å
Cl ×4 at 0.0000 0.0000 0.0000
Volume 435.4 Å³ per formula unit, formation energy -246 kcal/mol

---

### YRe4B4
Space group P4_2/nmc (No. 137), 18 atoms in the conventional cell, origin choice 2
Cell: a = 5.327 Å, c = 7.634 Å
Y ×2 at 0.2500 0.7500 0.7500; neighbours 12 B at 3.01–3.26 Å, 12 Re at 3.04–3.17 Å
Re ×8 at 0.5007 0.2500 0.6087; neighbours 5 B at 2.20–2.31 Å, 6 Re at 2.66–3.14 Å, 3 Y at 3.04–3.17 Å
B ×8 at 0.0809 0.2500 0.8913; neighbours 1 B at 1.80 Å, 5 Re at 2.20–2.31 Å, 3 Y at 3.01–3.26 Å
Volume 108.3 Å³ per formula unit, formation energy -36 kcal/mol
Same arrangement of atoms: LaRe4B4, TmIr4B4, TmRh4B4, HoRh4B4

---

## Crystal structures (±5 kJ/mol per atom)

### W3Re2C
Space group P4_132 (No. 213), 24 atoms in the conventional cell
Cell: a = 6.895 Å
Re ×8 at 0.6817 0.6817 0.6817
W ×12 at 0.6250 0.2944 0.5444
C ×4 at 0.8750 0.1250 0.6250
Volume 82.0 Å³ per formula unit, formation energy 8 kJ/mol

---

### Sr4MgMn3Cl2O8
Space group P4mm (No. 99), 18 atoms in the conventional cell
Cell: a = 3.881 Å, c = 17.585 Å
Sr ×1 at 0.5000 0.5000 0.3515
Sr ×1 at 0.0000 0.0000 0.6070
Sr ×1 at 0.5000 0.5000 0.1318
Sr ×1 at 0.5000 0.5000 0.9266
Mg ×1 at 0.5000 0.5000 0.7067
Mn ×1 at 0.0000 0.0000 0.0247
Mn ×1 at 0.0000 0.0000 0.7764
Mn ×1 at 0.0000 0.0000 0.2476
Cl ×1 at 0.0000 0.0000 0.4320
Cl ×1 at 0.5000 0.5000 0.5540
O ×2 at 0.0000 0.5000 0.2662
O ×2 at 0.5000 0.0000 0.7096
O ×2 at 0.0000 0.5000 0.0186
O ×1 at 0.0000 0.0000 0.1381
O ×1 at 0.0000 0.0000 0.8844
Volume 264.9 Å³ per formula unit, formation energy −4562 kJ/mol

---

### CeSe2
Space group Cc (No. 9), 48 atoms in the conventional cell
Cell: a = 13.424 Å, b = 11.380 Å, c = 8.461 Å, β = 91.09 °
Ce ×4 at 0.6513 0.6573 0.4609
Ce ×4 at 0.9110 0.0512 0.0657
Ce ×4 at 0.8576 0.6542 0.0881
Ce ×4 at 0.0930 0.6680 0.4520
Se ×4 at 0.7109 0.8552 0.6653
Se ×4 at 0.9831 0.8374 0.2590
Se ×4 at 0.4369 0.6554 0.3769
Se ×4 at 0.6369 0.5910 0.1182
Se ×4 at 0.7407 0.6717 0.7829
Se ×4 at 0.7639 0.1311 0.7567
Se ×4 at 0.0863 0.5927 0.7971
Se ×4 at 0.8784 0.5768 0.4274
Volume 80.8 Å³ per formula unit, formation energy −508 kJ/mol